Crystal structures (calculated, from a machine-learned potential, ±1.2 kcal/mol per atom)

### LiAgHg2
Space group I4/mmm (No. 139), 8 atoms in the conventional cell
Cell: a = 4.685 Å, c = 6.559 Å
Li ×2 at 0.0000 0.0000 0.0000; neighbours 8 Hg at 2.86 Å, 6 Ag at 3.28–3.31 Å
Ag ×2 at 0.0000 0.0000 0.5000; neighbours 8 Hg at 2.86 Å, 6 Li at 3.28–3.31 Å
Hg ×4 at 0.0000 0.5000 0.2500; neighbours 4 Ag at 2.86 Å, 4 Li at 2.86 Å, 2 Hg at 3.28 Å
Volume 72.0 Å³ per formula unit, formation energy −23 kcal/mol

### MgAg2Hg
Space group I4/mmm (No. 139), 8 atoms in the conventional cell
Cell: a = 4.181 Å, c = 8.175 Å
Mg ×2 at 0.0000 0.0000 0.5000; neighbours 8 Ag at 2.92 Å, 4 Hg at 2.96 Å
Ag ×4 at 0.5000 0.0000 0.2500; neighbours 4 Hg at 2.92 Å, 4 Mg at 2.92 Å, 4 Ag at 2.96 Å
Hg ×2 at 0.0000 0.0000 0.0000; neighbours 8 Ag at 2.92 Å, 4 Mg at 2.96 Å
Volume 71.5 Å³ per formula unit, formation energy −16 kcal/mol

### Ag2MgHg2V2O8
Space group P1 (No. 1), 15 atoms in the conventional cell
Cell: a = 5.914 Å, b = 5.934 Å, c = 7.351 Å, α = 97.00 °, β = 92.99 °, γ = 115.29 °
Mg ×1 at 0.3182 0.3396 0.9948; neighbours 4 O at 1.99–2.10 Å
V ×1 at 0.4095 0.7332 0.2618; neighbours 4 O at 1.69–1.79 Å
V ×1 at 0.6181 0.2763 0.7338; neighbours 4 O at 1.67–1.83 Å
Ag ×1 at 0.2184 0.7271 0.7278; neighbours 4 O at 2.23–2.68 Å
Ag ×1 at 0.8011 0.4230 0.2808; neighbours 5 O at 2.34–2.52 Å
Hg ×1 at 0.9254 0.8882 0.9918; neighbours 2 O at 2.63–2.74 Å
Hg ×1 at 0.0225 0.0989 0.4983; neighbours 4 O at 2.02–2.73 Å
O ×1 at 0.3318 0.6834 0.0277; neighbours 1 V at 1.71 Å, 1 Mg at 1.99 Å, 1 Ag at 2.35 Å
O ×1 at 0.6777 0.3945 0.9681; neighbours 1 V at 1.74 Å, 1 Mg at 2.03 Å, 1 Ag at 2.34 Å, 1 Hg at 2.63 Å
O ×1 at 0.8237 0.4692 0.6075; neighbours 1 V at 1.68 Å, 2 Ag at 2.23–2.37 Å
O ×1 at 0.1964 0.7952 0.3745; neighbours 1 V at 1.69 Å, 2 Ag at 2.42–2.68 Å, 1 Hg at 2.53 Å
O ×1 at 0.7241 0.9779 0.3039; neighbours 1 V at 1.79 Å, 2 Hg at 2.02–2.74 Å, 1 Ag at 2.51 Å
O ×1 at 0.3026 0.2616 0.7108; neighbours 1 V at 1.83 Å, 1 Hg at 2.03 Å, 1 Mg at 2.07 Å
O ×1 at 0.6241 0.9964 0.6980; neighbours 1 V at 1.67 Å, 1 Ag at 2.28 Å, 1 Hg at 2.73 Å
O ×1 at 0.3814 0.4382 0.2835; neighbours 1 V at 1.71 Å, 1 Mg at 2.10 Å, 1 Ag at 2.52 Å
Volume 229.9 Å³ per formula unit, formation energy −523 kcal/mol

### Ag6HgNO11
Space group Fmm2 (No. 42), 76 atoms in the conventional cell
Cell: a = 9.642 Å, b = 9.957 Å, c = 10.037 Å
Ag ×8 at 0.2465 0.0000 0.7456; neighbours 5 O at 2.04–2.67 Å
Ag ×8 at 0.2500 0.7500 0.9972; neighbours 4 O at 2.03 Å
Ag ×8 at 0.5000 0.2466 0.7513; neighbours 6 O at 2.09–2.66 Å
Hg ×4 at 0.0000 0.0000 0.9993; neighbours 8 O at 2.44 Å
N ×4 at 0.5000 0.0000 0.9780; neighbours 3 O at 1.25 Å
O ×16 at 0.1457 0.8593 0.8575; neighbours 3 Ag at 2.04–2.09 Å, 1 Hg at 2.44 Å
O ×16 at 0.1482 0.6406 0.6376; neighbours 3 Ag at 2.03–2.11 Å, 1 Hg at 2.44 Å
O ×8 at 0.0000 0.8909 0.5390; neighbours 1 N at 1.25 Å, 1 Ag at 2.57 Å
O ×4 at 0.5000 0.0000 0.8530; neighbours 1 N at 1.25 Å, 4 Ag at 2.66 Å
Volume 240.9 Å³ per formula unit, formation energy −49 kcal/mol

---

Crystal structure

### NdAgHg2
Space group Fm-3m (No. 225), 16 atoms in the conventional cell
Cell: a = 7.083 Å
Nd ×4 at 0.5000 0.5000 0.0000; neighbours 8 Hg at 3.07 Å, 6 Ag at 3.54 Å, 12 Nd at 5.01 Å
Ag ×4 at 0.0000 0.5000 0.0000; neighbours 8 Hg at 3.07 Å, 6 Nd at 3.54 Å
Hg ×8 at 0.7500 0.2500 0.7500; neighbours 4 Ag at 3.07 Å, 4 Nd at 3.07 Å
Volume 88.8 Å³ per formula unit, formation energy -44 kcal/mol